Bi2NbO5F polymorphs (calculated, ±6 kJ/mol)

a) P2_12_12_1, 119.5 Å³ per formula unit, relative energy 5.5 kJ/mol
   Nb: 5 O at 1.86–2.05 Å, 1 F at 2.17 Å
   Bi: 5 to 6 O at 2.23–2.90 Å, 1 F at 2.57–2.80 Å
   O: 0 to 4 Bi at 2.23–2.90 Å, 0 to 2 Nb at 1.86–2.05 Å
   F: 1 Nb at 2.17 Å, 2 Bi at 2.57–2.80 Å

b) Pca2_1, 119.5 Å³ per formula unit, relative energy 0.0 kJ/mol
   Nb: 5 O at 1.86–2.05 Å, 1 F at 2.16 Å
   Bi: 5 to 6 O at 2.18–2.79 Å, 0 to 2 F at 2.55–2.74 Å
   O: 0 to 2 Nb at 1.86–2.05 Å, 0 to 4 Bi at 2.18–2.79 Å
   F: 1 Nb at 2.16 Å, 2 Bi at 2.55–2.74 Å

* * *

Crystal structures (±0.05 eV per atom)

BaBi2Nb2O9
Space group Fmm2 (No. 42), 56 atoms in the conventional cell
Cell: a = 5.614 Å, b = 24.664 Å, c = 5.667 Å
Ba ×4 at 0.0000 0.5000 0.2158
Nb ×8 at 0.0000 0.9136 0.2301
Bi ×8 at 0.5000 0.7996 0.3225
O ×8 at 0.2500 0.7500 0.0056
O ×16 at 0.7506 0.5799 0.4519
O ×8 at 0.5000 0.6611 0.1857
O ×4 at 0.5000 0.5000 0.2007
Volume 196.2 Å³ per formula unit, formation energy -34.00 eV per formula unit

---

C2S
Space group P2_1/c (No. 14), 48 atoms in the conventional cell
Cell: a = 3.834 Å, b = 16.446 Å, c = 11.494 Å, β = 105.39 °
C ×4 at 0.9397 0.5585 0.8591
C ×4 at 0.5234 0.1463 0.3496
C ×4 at 0.7404 0.1756 0.5673
C ×4 at 0.8965 0.6024 0.7543
C ×4 at 0.1496 0.6004 0.9616
C ×4 at 0.4119 0.9693 0.7808
C ×4 at 0.7259 0.4163 0.9134
C ×4 at 0.7632 0.4823 0.8387
S ×4 at 0.6275 0.8746 0.8051
S ×4 at 0.4810 0.2278 0.4424
S ×4 at 0.8886 0.1969 0.7210
S ×4 at 0.3643 0.4486 0.3722
Volume 43.7 Å³ per formula unit, formation energy 0.90 eV per formula unit

---

Dy2CoIn8
Space group P4/mmm (No. 123), 11 atoms in the conventional cell
Cell: a = 4.524 Å, c = 11.913 Å
Dy ×2 at 0.5000 0.5000 0.6922
In ×2 at 0.0000 0.5000 0.5000
In ×2 at 0.0000 0.0000 0.6925
In ×4 at 0.0000 0.5000 0.8796
Co ×1 at 0.5000 0.5000 0.0000
Volume 243.9 Å³ per formula unit, formation energy -4.77 eV per formula unit
Same arrangement of atoms: Pr2CoIn8, Y2CoIn8, Sm2CoGa8, Tb2CoIn8

---

KAs4IO6
Space group P6/mmm (No. 191), 12 atoms in the conventional cell
Cell: a = 5.259 Å, c = 9.036 Å
K ×1 at 0.0000 0.0000 0.5000
As ×4 at 0.6667 0.3333 0.7854
I ×1 at 0.0000 0.0000 0.0000
O ×6 at 0.5000 0.0000 0.3214
Volume 216.4 Å³ per formula unit, formation energy -17.52 eV per formula unit
Same arrangement of atoms: KAs4ClO6, KAs4BrO6

---

CrGaTe
Space group Cm (No. 8), 6 atoms in the conventional cell
Cell: a = 7.910 Å, b = 4.593 Å, c = 4.617 Å, β = 124.68 °
Cr ×2 at 0.4161 0.0000 0.5815
Ga ×2 at 0.1661 0.5000 0.3303
Te ×2 at 0.1672 0.0000 0.8382
Volume 69.0 Å³ per formula unit, formation energy 0.28 eV per formula unit

---

Na2CuO2
Space group Cmc2_1 (No. 36), 20 atoms in the conventional cell
Cell: a = 2.901 Å, b = 10.308 Å, c = 8.082 Å
Na ×4 at 0.5000 0.3541 0.3324
Na ×4 at 0.5000 0.1081 0.1515
Cu ×4 at 0.5000 0.3776 0.9968
O ×4 at 0.5000 0.2261 0.5957
O ×4 at 0.0000 0.4834 0.9087
Volume 60.4 Å³ per formula unit, formation energy -6.41 eV per formula unit

* * *

MgNiBiO5 polymorphs (±5 kJ/mol)

a) P2_1/c, 104.0 Å³ per formula unit, energy above the lowest 0.0 kJ/mol
   Mg: 6 O at 1.97–2.28 Å
   Ni: 5 O at 1.84–2.16 Å
   Bi: 6 O at 2.05–2.16 Å
   O: 0 to 2 Ni at 1.84–2.16 Å, 1 to 2 Bi at 2.05–2.16 Å, 1 to 2 Mg at 1.97–2.28 Å
b) P2_1/c, 88.5 Å³ per formula unit, energy above the lowest 31.9 kJ/mol
   Mg: 6 to 7 O at 2.03–2.55 Å
   Ni: 5 to 6 O at 1.81–2.18 Å
   Bi: 6 to 8 O at 2.06–2.92 Å
   O: 0 to 2 Ni at 1.81–2.18 Å, 0 to 2 Bi at 2.06–2.92 Å, 0 to 2 Mg at 2.03–2.55 Å

* * *

Average voltages against Li, lowest structures at 0 K (±0.13 V)

| composition without Li | step | Li per unit of it | voltage against Li metal (V) |
| --- | --- | --- | --- |
| Ni3BiO8 | Li2Ni3BiO8 to Li4Ni3BiO8 | 2 to 4 | 3.35 |

* * *

Ni3Bi2S2 polymorphs (±5 kJ/mol)

1) R-3m, 124.3 Å³ per formula unit, relative energy 29.8 kJ/mol
   Ni: 2 S at 2.18 Å
   Bi: 2 S at 2.92 Å
   Bi: 6 S at 3.41 Å
   S: 3 Ni at 2.18 Å, 4 Bi at 2.92–3.41 Å
2) Pmm2, 129.4 Å³ per formula unit, relative energy 67.0 kJ/mol
   Ni: 2 S at 2.18–2.21 Å
   Ni: 2 S at 2.17 Å, 1 Bi at 2.55 Å
   Bi: 1 Ni at 2.55 Å, 6 S at 3.37 Å
   Bi: 6 S at 3.37–3.41 Å
   S: 4 Ni at 2.17–2.21 Å, 6 Bi at 3.37 Å
   S: 2 Ni at 2.18 Å, 6 Bi at 3.37–3.41 Å
3) C2/m, 126.6 Å³ per formula unit, relative energy 0.0 kJ/mol
   Ni: 2 S at 2.18 Å
   Ni: 2 S at 2.18 Å
   Ni: 2 S at 2.18 Å
   Bi: 2 S at 3.34 Å
   Bi: 4 S at 3.29–3.37 Å
   S: 3 Ni at 2.18 Å, 3 Bi at 3.29–3.37 Å

* * *

Li4Ni3BiO8 polymorphs (±7 meV/atom)

A) P2, 149.2 Å³ per formula unit, energy above the lowest 1 meV/atom; a = 5.940 Å, b = 5.989 Å, c = 8.390 Å, β = 90.5 °
   Li: 6 O at 2.10–2.35 Å
   Ni: 6 O at 1.89–2.11 Å
   Bi: 6 O at 2.07–2.09 Å
   O: 2 to 3 Ni at 1.89–2.11 Å, 3 Li at 2.10–2.35 Å, 0 to 1 Bi at 2.07–2.09 Å

B) P-1, 149.3 Å³ per formula unit, energy above the lowest 6 meV/atom; a = 5.914 Å, b = 5.939 Å, c = 5.950 Å, α = 60.1 °, β = 60.6 °, γ = 60.6 °
   Li: 6 O at 2.09–2.30 Å
   Ni: 6 O at 1.89–2.15 Å
   Bi: 6 O at 2.06–2.10 Å
   O: 2 to 3 Ni at 1.89–2.15 Å, 0 to 1 Bi at 2.06–2.10 Å, 3 Li at 2.09–2.30 Å

C) C2/c, 149.9 Å³ per formula unit, energy above the lowest 0 meV/atom; a = 10.252 Å, b = 5.997 Å, c = 10.326 Å, β = 109.2 °
   Li: 5 to 6 O at 2.02–2.28 Å
   Ni: 6 O at 1.89–2.12 Å
   Bi: 6 O at 2.07–2.09 Å
   O: 2 to 3 Ni at 1.89–2.12 Å, 2 to 3 Li at 2.02–2.28 Å, 0 to 1 Bi at 2.07–2.09 Å